Lowest-energy products of mixtures of solids, 0 K (calculated)

IrTe2 + Cu: no products of lower energy found

2 AgBr + Mg -> 2 Ag + MgBr2
Formation energies (kcal/mol): AgBr −22.45; Mg 0.00; Ag 0.00; MgBr2 −122.37.
ΔE = 2×(0.00) + 1×(−122.37) − 2×(−22.45) − 1×(0.00) ≈ −77 ± 2 kcal/mol

TcO2 + Ru: no products of lower energy found

3 XeF4 + 4 Au -> 3 Xe + 4 AuF3
Formation energies (kcal/mol): XeF4 −62.7; Au 0.0; Xe 0.0; AuF3 −88.5.
ΔE = 3×(0.0) + 4×(−88.5) − 3×(−62.7) − 4×(0.0) ≈ −166 ± 9 kcal/mol

Pm2Se3 + Ga2Se3: no products of lower energy found

Ir2S3 + 3 Mn -> 2 Ir + 3 MnS
Formation energies (kcal/mol): Ir2S3 −52.15; Mn 0.00; Ir 0.00; MnS −52.25.
ΔE = 2×(0.00) + 3×(−52.25) − 1×(−52.15) − 3×(0.00) ≈ −105 ± 6 kcal/mol

* * *

UF6 + AsF5: no products of lower energy found

TbF3 + CeF3: no products of lower energy found

TbBr3 + SnBr4: no products of lower energy found

BeS + Cd: no products of lower energy found

In2S3 + 2 Pr → 2 In + Pr2S3
Formation energies (kcal/mol): In2S3 -85.5; Pr 0.0; In 0.0; Pr2S3 -279.8.
ΔE = 2×(0.0) + 1×(-279.8) − 1×(-85.5) − 2×(0.0) ≈ -194 ± 6 kcal/mol

30 In2Te3 + 15 Li2Te → In2Te5 + 4 In7Te10 + 30 LiInTe2
Formation energies (kcal/mol): In2Te3 -45.35; Li2Te -83.11; In2Te5 -46.20; In7Te10 -158.65; LiInTe2 -68.40.
ΔE = 1×(-46.20) + 4×(-158.65) + 30×(-68.40) − 30×(-45.35) − 15×(-83.11) ≈ -126 ± 30 kcal/mol

Ag2Se + CaSe: no products of lower energy found

CsBr + Th: no products of lower energy found

* * *

3 ReS2 + 2 K2S ⟶ 2 KS + K2Re3S6
Formation energies (kJ/mol): ReS2 -177.5; K2S -362.9; KS -217.4; K2Re3S6 -937.9.
ΔE = 2×(-217.4) + 1×(-937.9) − 3×(-177.5) − 2×(-362.9) ≈ -114 ± 30 kJ/mol

PmN + Er ⟶ Pm + ErN
Formation energies (kJ/mol): PmN -319; Er 0; Pm 0; ErN -377.
ΔE = 1×(0) + 1×(-377) − 1×(-319) − 1×(0) = -58 ± 20 kJ/mol

2 AgCl + ReCl4 ⟶ Ag2ReCl6
Formation energies (kJ/mol): AgCl -127.5; ReCl4 -341.4; Ag2ReCl6 -636.7.
ΔE = 1×(-636.7) − 2×(-127.5) − 1×(-341.4) ≈ -40 ± 6 kJ/mol

3 SnS2 + 4 Sc ⟶ 3 Sn + 2 Sc2S3
Formation energies (kJ/mol): SnS2 -149.08; Sc 0.00; Sn 0.00; Sc2S3 -1068.44.
ΔE = 3×(0.00) + 2×(-1068.44) − 3×(-149.08) − 4×(0.00) ≈ -1690 ± 40 kJ/mol

HgBr2 + FeBr2: no products of lower energy found

PF5 + RbF: no products of lower energy found

Y2Se3 + PdSe2: no products of lower energy found

SiBr4 + NbBr5: no products of lower energy found